Relaxed crystal structures (computed, machine-learned potential, ±0.05 eV per atom)

Nd4Os6O19
Space group I23 (No. 197), 58 atoms in the conventional cell
Cell: a = 8.886 Å
Nd ×8 at 0.1588 0.1588 0.8412; neighbours 10 O at 2.44–2.81 Å
Os ×12 at 0.5000 0.3628 0.0000; neighbours 6 O at 1.95–2.00 Å, 1 Os at 2.44 Å
O ×12 at 0.0000 0.3210 0.0000; neighbours 2 Os at 2.00 Å, 2 Nd at 2.46 Å
O ×2 at 0.5000 0.5000 0.5000; neighbours 4 Nd at 2.44 Å
O ×24 at 0.2819 0.3374 0.0308; neighbours 2 Os at 1.95–1.97 Å, 2 Nd at 2.56–2.81 Å
Volume 350.8 Å³ per formula unit, formation energy −57.64 eV per formula unit
Same arrangement of atoms: La4Ru6O19, La4Os6O19, Nd4Re6O19, Pr4Re6O19

HgF2
Space group Pnma (No. 62), 12 atoms in the conventional cell
Cell: a = 5.913 Å, b = 3.625 Å, c = 7.014 Å
Hg ×4 at 0.7560 0.2500 0.8891; neighbours 7 F at 2.27–2.42 Å
F ×4 at 0.3598 0.2500 0.9220; neighbours 4 Hg at 2.27–2.35 Å
F ×4 at 0.9803 0.2500 0.1643; neighbours 3 Hg at 2.34–2.42 Å
Volume 37.6 Å³ per formula unit, formation energy −4.59 eV per formula unit

Rb4CaSe4O14
Space group P1 (No. 1), 23 atoms in the conventional cell
Cell: a = 7.563 Å, b = 7.679 Å, c = 7.981 Å, α = 67.74 °, β = 81.52 °, γ = 76.70 °
Rb ×1 at 0.3321 0.4059 0.7092; neighbours 9 O at 2.80–3.56 Å
Rb ×1 at 0.1563 0.1335 0.3431; neighbours 9 O at 2.85–3.26 Å
Rb ×1 at 0.5606 0.5828 0.2022; neighbours 8 O at 2.80–3.52 Å
Rb ×1 at 0.9952 0.7704 0.8696; neighbours 8 O at 2.76–3.14 Å
Ca ×1 at 0.6853 0.8105 0.5065; neighbours 8 O at 2.38–2.75 Å, 1 Se at 2.81 Å
Se ×1 at 0.4300 0.9185 0.7595; neighbours 3 O at 1.69 Å, 1 Ca at 2.81 Å
Se ×1 at 0.0652 0.6988 0.3207; neighbours 4 O at 1.63–1.66 Å
Se ×1 at 0.6177 0.1486 0.1259; neighbours 4 O at 1.61–1.77 Å
Se ×1 at 0.8605 0.3048 0.7698; neighbours 4 O at 1.60–1.80 Å
O ×1 at 0.6388 0.7836 0.8188; neighbours 1 Se at 1.70 Å, 1 Ca at 2.40 Å, 2 Rb at 2.76–2.90 Å
O ×1 at 0.8683 0.6922 0.2606; neighbours 1 Se at 1.65 Å, 1 Ca at 2.56 Å, 2 Rb at 2.80–3.00 Å
O ×1 at 0.4655 0.3403 0.0556; neighbours 1 Se at 1.61 Å, 3 Rb at 2.81–3.26 Å
O ×1 at 0.9477 0.3864 0.8902; neighbours 1 Se at 1.61 Å, 2 Rb at 2.99–3.06 Å
O ×1 at 0.3605 0.7870 0.6607; neighbours 1 Se at 1.70 Å, 1 Ca at 2.59 Å, 3 Rb at 2.86–3.17 Å
O ×1 at 0.2014 0.4907 0.3714; neighbours 1 Se at 1.63 Å, 3 Rb at 2.80–2.96 Å
O ×1 at 0.7645 0.1481 0.2532; neighbours 1 Se at 1.61 Å, 1 Ca at 2.75 Å, 2 Rb at 3.12–3.24 Å
O ×1 at 0.7091 0.4597 0.6376; neighbours 1 Se at 1.62 Å, 1 Ca at 2.47 Å, 2 Rb at 2.92–3.52 Å
O ×1 at 0.4918 0.0938 0.5705; neighbours 1 Se at 1.69 Å, 1 Ca at 2.51 Å, 2 Rb at 2.95–3.23 Å
O ×1 at 0.0081 0.7570 0.5045; neighbours 1 Se at 1.66 Å, 1 Ca at 2.38 Å, 3 Rb at 2.94–3.28 Å
O ×1 at 0.5299 0.9577 0.2157; neighbours 1 Se at 1.62 Å, 1 Ca at 2.50 Å, 2 Rb at 2.88–3.05 Å
O ×1 at 0.0031 0.1710 0.6789; neighbours 1 Se at 1.60 Å, 3 Rb at 2.85–3.47 Å
O ×1 at 0.1634 0.8576 0.1594; neighbours 1 Se at 1.63 Å, 3 Rb at 2.99–3.23 Å
O ×1 at 0.7366 0.1260 0.9247; neighbours 2 Se at 1.77–1.80 Å, 2 Rb at 3.11–3.56 Å
Volume 416.5 Å³ per formula unit, formation energy −35.11 eV per formula unit

Li2MnVH2P2O10
Space group P-1 (No. 2), 54 atoms in the conventional cell
Cell: a = 5.378 Å, b = 9.905 Å, c = 10.021 Å, α = 79.57 °, β = 82.68 °, γ = 80.52 °
Li ×2 at 0.8654 0.0261 0.1965; neighbours 5 O at 1.99–2.09 Å
Li ×2 at 0.8070 0.3113 0.1296; neighbours 5 O at 1.96–2.11 Å
Li ×2 at 0.5327 0.3574 0.5325; neighbours 5 O at 1.97–2.17 Å
Mn ×2 at 0.8405 0.6632 0.1663; neighbours 6 O at 1.91–2.18 Å
Mn ×1 at 0.0000 0.5000 0.5000; neighbours 6 O at 1.88–2.15 Å
V ×2 at 0.3382 0.1674 0.1644; neighbours 6 O at 1.93–2.04 Å
V ×1 at 0.5000 0.0000 0.5000; neighbours 6 O at 1.98–2.05 Å
P ×2 at 0.7338 0.1370 0.9012; neighbours 4 O at 1.51–1.55 Å
P ×2 at 0.9459 0.1996 0.4280; neighbours 4 O at 1.52–1.54 Å
P ×2 at 0.4134 0.4691 0.2358; neighbours 4 O at 1.51–1.55 Å
H ×2 at 0.8224 0.5953 0.9492; neighbours 1 O at 0.98 Å
H ×2 at 0.8426 0.7323 0.3862; neighbours 1 O at 0.98 Å
H ×2 at 0.5064 0.9291 0.2752; neighbours 1 O at 0.98 Å
O ×2 at 0.7743 0.9781 0.9089; neighbours 1 P at 1.54 Å, 1 V at 1.94 Å, 1 Li at 2.08 Å
O ×2 at 0.6760 0.1667 0.0493; neighbours 1 P at 1.55 Å, 2 Li at 2.02–2.08 Å, 1 V at 2.02 Å
O ×2 at 0.6897 0.1585 0.4926; neighbours 1 P at 1.53 Å, 1 V at 1.99 Å, 1 Li at 2.10 Å
O ×2 at 0.8367 0.8693 0.4882; neighbours 1 P at 1.52 Å, 1 V at 2.05 Å
O ×2 at 0.7929 0.4609 0.8539; neighbours 1 P at 1.51 Å, 1 Mn at 2.15 Å
O ×2 at 0.9964 0.1754 0.8407; neighbours 1 P at 1.54 Å, 1 Mn at 1.93 Å, 1 Li at 2.09 Å
O ×2 at 0.8539 0.6842 0.9694; neighbours 1 H at 0.98 Å, 1 Mn at 1.94 Å, 1 Li at 1.96 Å, 1 V at 2.04 Å
O ×2 at 0.0007 0.8302 0.7198; neighbours 1 P at 1.54 Å, 1 V at 2.03 Å, 2 Li at 2.04–2.11 Å
O ×2 at 0.9071 0.3582 0.4226; neighbours 1 P at 1.54 Å, 1 Mn at 1.88 Å, 1 Li at 2.17 Å
O ×2 at 0.8184 0.6423 0.3664; neighbours 1 H at 0.98 Å, 2 Mn at 1.97 Å, 1 Li at 2.03 Å
O ×2 at 0.5245 0.0189 0.2987; neighbours 1 H at 0.98 Å, 2 V at 1.98–2.03 Å, 1 Li at 1.99 Å
O ×2 at 0.4487 0.3102 0.2414; neighbours 1 P at 1.55 Å, 1 V at 1.93 Å, 1 Li at 2.10 Å
O ×2 at 0.3623 0.5004 0.3815; neighbours 1 P at 1.53 Å, 2 Li at 1.97–2.07 Å, 1 Mn at 2.15 Å
O ×2 at 0.3223 0.4957 0.8279; neighbours 1 P at 1.55 Å, 1 Mn at 1.91 Å, 1 Li at 2.02 Å
O ×2 at 0.5249 0.2059 0.8135; neighbours 1 P at 1.51 Å, 1 Mn at 2.18 Å
Volume 171.7 Å³ per formula unit, formation energy −41.99 eV per formula unit

ZrAu4
Space group Pnma (No. 62), 20 atoms in the conventional cell
Cell: a = 5.016 Å, b = 4.843 Å, c = 14.309 Å
Zr ×4 at 0.6570 0.2500 0.5981; neighbours 12 Au at 2.85–2.94 Å, 2 Zr at 4.03 Å
Au ×4 at 0.8426 0.7500 0.2990; neighbours 9 Au at 2.87–2.95 Å, 3 Zr at 2.88–2.91 Å
Au ×4 at 0.8372 0.7500 0.8986; neighbours 9 Au at 2.82–2.96 Å, 3 Zr at 2.85–2.90 Å
Au ×4 at 0.8266 0.7500 0.6980; neighbours 10 Au at 2.82–2.94 Å, 2 Zr at 2.94 Å
Au ×4 at 0.6616 0.2500 0.0008; neighbours 8 Au at 2.82–2.96 Å, 4 Zr at 2.86–2.94 Å
Volume 86.9 Å³ per formula unit, formation energy −2.17 eV per formula unit

SiO2
Space group P1 (No. 1), 36 atoms in the conventional cell
Cell: a = 7.606 Å, b = 7.699 Å, c = 8.238 Å, α = 109.03 °, β = 109.28 °, γ = 93.23 °
Si ×1 at 0.1113 0.1264 0.4114; neighbours 4 O at 1.60–1.67 Å
Si ×1 at 0.2703 0.5279 0.1287; neighbours 4 O at 1.61–1.66 Å
Si ×1 at 0.6360 0.1532 0.7227; neighbours 4 O at 1.59–1.67 Å
Si ×1 at 0.8764 0.3556 0.2731; neighbours 4 O at 1.56–1.64 Å
Si ×1 at 0.8413 0.5258 0.9728; neighbours 4 O at 1.59–1.65 Å
Si ×1 at 0.3847 0.4490 0.4695; neighbours 4 O at 1.58–1.82 Å, 1 Si at 2.47 Å
Si ×1 at 0.9221 0.9619 0.6215; neighbours 4 O at 1.61–1.66 Å
Si ×1 at 0.0783 0.6574 0.6928; neighbours 4 O at 1.62–1.67 Å
Si ×1 at 0.7026 0.6428 0.5892; neighbours 4 O at 1.60–1.74 Å, 1 Si at 2.47 Å
Si ×1 at 0.4698 0.1591 0.0418; neighbours 5 O at 1.61–1.78 Å
Si ×1 at 0.3804 0.9524 0.2910; neighbours 4 O at 1.62–1.65 Å
Si ×1 at 0.4999 0.7277 0.8764; neighbours 4 O at 1.53–1.73 Å
O ×1 at 0.6948 0.6754 0.9839; neighbours 2 Si at 1.61–1.65 Å
O ×1 at 0.5068 0.1628 0.8419; neighbours 2 Si at 1.59–1.77 Å
O ×1 at 0.2486 0.5156 0.3185; neighbours 2 Si at 1.58–1.66 Å
O ×1 at 0.3501 0.3452 0.0421; neighbours 2 Si at 1.61–1.74 Å
O ×1 at 0.5872 0.4385 0.4491; neighbours 2 Si at 1.60 Å
O ×1 at 0.9825 0.0954 0.5259; neighbours 2 Si at 1.61 Å
O ×1 at 0.4011 0.7349 0.1932; neighbours 2 Si at 1.65 Å
O ×1 at 0.7250 0.3679 0.7721; neighbours 2 Si at 1.61 Å
O ×1 at 0.9986 0.1909 0.2460; neighbours 2 Si at 1.60–1.61 Å
O ×1 at 0.1849 0.9377 0.3340; neighbours 2 Si at 1.60–1.64 Å
O ×1 at 0.7523 0.7752 0.4893; neighbours 2 Si at 1.60–1.66 Å
O ×1 at 0.9806 0.4942 0.4907; neighbours 2 Si at 1.62–1.64 Å
O ×1 at 0.5100 0.6681 0.6586; neighbours 3 Si at 1.73–1.82 Å
O ×1 at 0.2960 0.3028 0.5329; neighbours 2 Si at 1.59–1.67 Å
O ×1 at 0.0650 0.5467 0.9994; neighbours 2 Si at 1.62 Å
O ×1 at 0.6720 0.2446 0.2089; neighbours 2 Si at 1.56–1.61 Å
O ×1 at 0.2803 0.6157 0.8034; neighbours 2 Si at 1.62–1.65 Å
O ×1 at 0.1073 0.8688 0.6926; neighbours 2 Si at 1.63 Å
O ×1 at 0.8582 0.4808 0.1523; neighbours 2 Si at 1.58–1.59 Å
O ×1 at 0.4997 0.9355 0.9667; neighbours 2 Si at 1.53–1.69 Å
O ×1 at 0.8940 0.6635 0.7599; neighbours 2 Si at 1.61–1.67 Å
O ×1 at 0.8327 0.0633 0.7740; neighbours 2 Si at 1.62–1.67 Å
O ×1 at 0.5417 0.0486 0.4992; neighbours 2 Si at 1.63 Å
O ×1 at 0.3574 0.0887 0.1747; neighbours 2 Si at 1.62–1.78 Å
Volume 35.3 Å³ per formula unit, formation energy −8.77 eV per formula unit

LiBa2TbSnO6
Space group Cm (No. 8), 22 atoms in the conventional cell
Cell: a = 10.212 Å, b = 5.897 Å, c = 6.372 Å, β = 122.29 °
Ba ×2 at 0.2901 0.0000 0.8687; neighbours 9 O at 2.64–3.08 Å
Ba ×2 at 0.2620 0.5000 0.2841; neighbours 12 O at 2.89–3.51 Å
Li ×2 at 0.1308 0.0000 0.3885; neighbours 3 O at 1.88 Å
Tb ×2 at 0.4807 0.5000 0.9414; neighbours 6 O at 2.14–2.40 Å
Sn ×2 at 0.9982 0.5000 0.4937; neighbours 6 O at 2.03–2.13 Å
O ×4 at 0.9886 0.2571 0.7111; neighbours 1 Sn at 2.03 Å, 1 Tb at 2.14 Å, 4 Ba at 2.89–3.51 Å
O ×4 at 1.0000 0.7459 0.2512; neighbours 1 Li at 1.88 Å, 1 Sn at 2.13 Å, 1 Tb at 2.40 Å, 3 Ba at 2.66–2.96 Å
O ×2 at 0.7531 0.5000 0.2489; neighbours 1 Li at 1.88 Å, 1 Sn at 2.13 Å, 1 Tb at 2.40 Å, 3 Ba at 2.64–2.95 Å
O ×2 at 0.2329 0.5000 0.7148; neighbours 1 Sn at 2.03 Å, 1 Tb at 2.14 Å, 4 Ba at 2.91–3.48 Å
Volume 162.2 Å³ per formula unit, formation energy −30.19 eV per formula unit

Mg4Si3
Space group P1 (No. 1), 14 atoms in the conventional cell
Cell: a = 5.978 Å, b = 6.286 Å, c = 8.212 Å, α = 103.96 °, β = 95.12 °, γ = 108.62 °
Mg ×1 at 0.5302 0.8077 0.8492; neighbours 5 Si at 2.67–3.06 Å, 5 Mg at 3.13–3.46 Å
Mg ×1 at 0.9463 0.6961 0.2742; neighbours 5 Si at 2.71–2.91 Å, 6 Mg at 3.18–3.39 Å
Mg ×1 at 0.3888 0.2325 0.6603; neighbours 4 Si at 2.71–3.06 Å, 7 Mg at 3.11–3.45 Å
Mg ×1 at 0.5022 0.0525 0.2683; neighbours 4 Si at 2.71–3.05 Å, 7 Mg at 3.12–3.46 Å
Mg ×1 at 0.3636 0.4766 0.0789; neighbours 5 Si at 2.67–3.07 Å, 5 Mg at 3.13–3.45 Å
Mg ×1 at 0.8095 0.0177 0.5816; neighbours 3 Si at 2.64–2.93 Å, 8 Mg at 3.04–3.32 Å
Mg ×1 at 0.0836 0.2717 0.3488; neighbours 3 Si at 2.64–2.91 Å, 8 Mg at 3.04–3.33 Å
Mg ×1 at 0.9465 0.5915 0.6539; neighbours 5 Si at 2.71–2.90 Å, 6 Mg at 3.16–3.39 Å
Si ×1 at 0.7530 0.4945 0.9253; neighbours 2 Si at 2.35 Å, 5 Mg at 2.71–2.86 Å
Si ×1 at 0.8249 0.2215 0.0554; neighbours 2 Si at 2.35–2.43 Å, 5 Mg at 2.64–3.07 Å
Si ×1 at 0.1403 0.7881 0.0021; neighbours 2 Si at 2.35 Å, 5 Mg at 2.71–2.85 Å
Si ×1 at 0.5571 0.5177 0.4115; neighbours 1 Si at 2.42 Å, 7 Mg at 2.69–3.06 Å
Si ×1 at 0.0675 0.0628 0.8741; neighbours 2 Si at 2.35–2.43 Å, 5 Mg at 2.64–3.06 Å
Si ×1 at 0.3366 0.7690 0.5165; neighbours 1 Si at 2.42 Å, 7 Mg at 2.69–3.05 Å
Volume 139.5 Å³ per formula unit, formation energy 0.18 eV per formula unit